# Relaxed crystal structures (computed, ±1.2 kcal/mol per atom)

### H30P3N7O12
Space group P2_1 (No. 4), 104 atoms in the conventional cell
Cell: a = 10.417 Å, b = 6.229 Å, c = 13.994 Å, β = 103.92 °
P ×2 at 0.0668 0.7940 0.1962; neighbours 4 O at 1.53–1.58 Å
P ×2 at 0.2568 0.6928 0.5218; neighbours 4 O at 1.54 Å
P ×2 at 0.5055 0.2989 0.1603; neighbours 4 O at 1.52–1.59 Å
H ×2 at 0.0583 0.2725 0.0123; neighbours 1 N at 1.04 Å
H ×2 at 0.1005 0.2096 0.1337; neighbours 1 N at 1.04 Å
H ×2 at 0.1057 0.4681 0.0935; neighbours 1 N at 1.03 Å
H ×2 at 0.1917 0.6343 0.3289; neighbours 1 O at 1.02 Å
H ×2 at 0.2104 0.1168 0.3141; neighbours 1 N at 1.04 Å
H ×2 at 0.0508 0.6700 0.7439; neighbours 1 N at 1.04 Å
H ×2 at 0.2664 0.3122 0.3982; neighbours 1 N at 1.04 Å
H ×2 at 0.0066 0.2933 0.5376; neighbours 1 N at 1.04 Å
H ×2 at 0.0851 0.9329 0.7502; neighbours 1 N at 1.04 Å
H ×2 at 0.2199 0.2874 0.0796; neighbours 1 N at 1.04 Å
H ×2 at 0.0737 0.2362 0.6568; neighbours 1 N at 1.03 Å
H ×2 at 0.3178 0.0502 0.4201; neighbours 1 N at 1.04 Å
H ×2 at 0.2298 0.7816 0.0646; neighbours 1 N at 1.04 Å
H ×2 at 0.1242 0.7866 0.6590; neighbours 1 N at 1.04 Å
H ×2 at 0.3675 0.1944 0.3340; neighbours 1 N at 1.03 Å
H ×2 at 0.1221 0.0997 0.5678; neighbours 1 N at 1.04 Å
H ×2 at 0.2102 0.7577 0.7772; neighbours 1 N at 1.03 Å
H ×2 at 0.1679 0.3600 0.5918; neighbours 1 N at 1.03 Å
H ×2 at 0.2188 0.2601 0.8449; neighbours 1 N at 1.04 Å
H ×2 at 0.3551 0.9566 0.0739; neighbours 1 N at 1.04 Å
H ×2 at 0.3354 0.7668 0.9873; neighbours 1 N at 1.03 Å
H ×2 at 0.4508 0.7314 0.4165; neighbours 1 N at 1.04 Å
H ×2 at 0.3873 0.6957 0.1073; neighbours 1 N at 1.04 Å
H ×2 at 0.3421 0.2699 0.9508; neighbours 1 N at 1.04 Å
H ×2 at 0.3368 0.4542 0.8634; neighbours 1 N at 1.04 Å
H ×2 at 0.4888 0.6425 0.3094; neighbours 1 N at 1.03 Å
H ×2 at 0.3775 0.1946 0.8450; neighbours 1 N at 1.04 Å
H ×2 at 0.5704 0.5494 0.4198; neighbours 1 N at 1.04 Å
H ×2 at 0.5899 0.8102 0.3869; neighbours 1 N at 1.04 Å
H ×2 at 0.5767 0.1293 0.3045; neighbours 1 O at 1.02 Å
N ×2 at 0.1214 0.3088 0.0798; neighbours 4 H at 1.03 Å
N ×2 at 0.2914 0.1703 0.3675; neighbours 4 H at 1.03–1.04 Å
N ×2 at 0.1173 0.7845 0.7321; neighbours 4 H at 1.03 Å
N ×2 at 0.0933 0.2492 0.5883; neighbours 4 H at 1.03 Å
N ×2 at 0.3264 0.7986 0.0579; neighbours 4 H at 1.03 Å
N ×2 at 0.3177 0.2943 0.8754; neighbours 4 H at 1.04 Å
N ×2 at 0.5240 0.6836 0.3822; neighbours 4 H at 1.03 Å
O ×2 at 0.0775 0.0321 0.2231; neighbours 1 P at 1.53 Å
O ×2 at 0.0732 0.7560 0.0897; neighbours 1 P at 1.53 Å
O ×2 at 0.2026 0.5484 0.4323; neighbours 1 P at 1.54 Å
O ×2 at 0.1926 0.6724 0.2584; neighbours 1 H at 1.02 Å, 1 P at 1.58 Å
O ×2 at 0.0575 0.1975 0.7814; neighbours 1 P at 1.53 Å
O ×2 at 0.1447 0.8339 0.5424; neighbours 1 P at 1.54 Å
O ×2 at 0.3850 0.2364 0.0792; neighbours 1 P at 1.53 Å
O ×2 at 0.3651 0.7335 0.8648; neighbours 1 P at 1.53 Å
O ×2 at 0.4916 0.1616 0.2533; neighbours 1 H at 1.02 Å, 1 P at 1.59 Å
O ×2 at 0.3088 0.5464 0.6125; neighbours 1 P at 1.55 Å
O ×2 at 0.5040 0.5362 0.1861; neighbours 1 P at 1.52 Å
O ×2 at 0.6316 0.3372 0.4967; neighbours 1 P at 1.54 Å
Volume 440.7 Å³ per formula unit, formation energy -1255 kcal/mol

### H6PN3O
Space group P2_1/c (No. 14), 44 atoms in the conventional cell
Cell: a = 8.252 Å, b = 8.629 Å, c = 5.364 Å, β = 94.94 °
P ×4 at 0.2501 0.4720 0.3314; neighbours 1 O at 1.50 Å, 3 N at 1.63–1.65 Å
H ×4 at 0.4036 0.2622 0.4433; neighbours 1 N at 1.02 Å
H ×4 at 0.5126 0.3967 0.3099; neighbours 1 N at 1.02 Å
H ×4 at 0.0879 0.2896 0.1291; neighbours 1 N at 1.02 Å
H ×4 at 0.9831 0.3996 0.3209; neighbours 1 N at 1.02 Å
H ×4 at 0.2461 0.7055 0.1220; neighbours 1 N at 1.01 Å
H ×4 at 0.2692 0.5554 0.9254; neighbours 1 N at 1.02 Å
N ×4 at 0.4005 0.3488 0.3142; neighbours 2 H at 1.02 Å, 1 P at 1.64 Å
N ×4 at 0.0932 0.3534 0.2894; neighbours 2 H at 1.02 Å, 1 P at 1.65 Å
N ×4 at 0.2791 0.5930 0.1055; neighbours 2 H at 1.01 Å, 1 P at 1.63 Å
O ×4 at 0.2362 0.5615 0.5677; neighbours 1 P at 1.50 Å
Volume 95.1 Å³ per formula unit, formation energy -162 kcal/mol

### H9PN2O4
Space group P2_1/c (No. 14), 64 atoms in the conventional cell
Cell: a = 10.684 Å, b = 6.642 Å, c = 7.928 Å, β = 109.47 °
P ×4 at 0.7493 0.3943 0.3197; neighbours 4 O at 1.52–1.59 Å
H ×4 at 0.6799 0.3702 0.5541; neighbours 1 O at 0.99 Å
H ×4 at 0.0213 0.6628 0.9107; neighbours 1 N at 1.04 Å
H ×4 at 0.9157 0.4739 0.8053; neighbours 1 N at 1.03 Å
H ×4 at 0.0004 0.6148 0.6987; neighbours 1 N at 1.03 Å
H ×4 at 0.8764 0.7195 0.7559; neighbours 1 N at 1.04 Å
H ×4 at 0.6745 0.8964 0.4933; neighbours 1 N at 1.04 Å
H ×4 at 0.6238 0.0243 0.2977; neighbours 1 N at 1.03 Å
H ×4 at 0.6685 0.7797 0.3030; neighbours 1 N at 1.03 Å
H ×4 at 0.5262 0.8416 0.3377; neighbours 1 N at 1.04 Å
N ×4 at 0.9523 0.6140 0.7918; neighbours 4 H at 1.03 Å
N ×4 at 0.6231 0.8862 0.3572; neighbours 4 H at 1.03 Å
O ×4 at 0.7063 0.4736 0.4818; neighbours 1 H at 0.99 Å, 1 P at 1.59 Å
O ×4 at 0.7647 0.5867 0.2242; neighbours 1 P at 1.52 Å
O ×4 at 0.8777 0.2746 0.3917; neighbours 1 P at 1.52 Å
O ×4 at 0.6370 0.2626 0.2003; neighbours 1 P at 1.53 Å
Volume 132.6 Å³ per formula unit, formation energy -407 kcal/mol

### H16P2N4O7
Space group C2/c (No. 15), 116 atoms in the conventional cell
Cell: a = 11.687 Å, b = 6.481 Å, c = 13.646 Å, β = 104.91 °
P ×8 at 0.4078 0.1430 0.6524; neighbours 4 O at 1.51–1.63 Å
H ×8 at 0.2885 0.7518 0.6133; neighbours 1 N at 1.04 Å
H ×8 at 0.1834 0.6805 0.6696; neighbours 1 N at 1.03 Å
H ×8 at 0.2767 0.5001 0.6497; neighbours 1 N at 1.04 Å
H ×8 at 0.1786 0.5988 0.5492; neighbours 1 N at 1.03 Å
H ×8 at 0.1580 0.1979 0.6393; neighbours 1 N at 1.04 Å
H ×8 at 0.0388 0.0356 0.6165; neighbours 1 N at 1.04 Å
H ×8 at 0.0595 0.1916 0.5238; neighbours 1 N at 1.04 Å
H ×8 at 0.0165 0.2911 0.6201; neighbours 1 N at 1.03 Å
N ×8 at 0.2314 0.6329 0.6204; neighbours 4 H at 1.03 Å
N ×8 at 0.0695 0.1796 0.6017; neighbours 4 H at 1.03–1.04 Å
O ×4 at 0.0000 0.5398 0.7500; neighbours 2 P at 1.63 Å
O ×8 at 0.4756 0.2980 0.6065; neighbours 1 P at 1.51 Å
O ×8 at 0.3694 0.9561 0.5850; neighbours 1 P at 1.52 Å
O ×8 at 0.3098 0.2400 0.6912; neighbours 1 P at 1.52 Å
Volume 249.7 Å³ per formula unit, formation energy -728 kcal/mol

### H8PNO4
Space group P1 (No. 1), 28 atoms in the conventional cell
Cell: a = 6.403 Å, b = 6.715 Å, c = 6.905 Å, α = 110.26 °, β = 106.86 °, γ = 106.39 °
P ×1 at 0.5237 0.7690 0.2674; neighbours 4 O at 1.51–1.58 Å
P ×1 at 0.0192 0.0179 0.0196; neighbours 4 O at 1.51–1.57 Å
H ×1 at 0.5260 0.3504 0.8096; neighbours 1 N at 1.02 Å
H ×1 at 0.8213 0.5277 0.3446; neighbours 1 N at 1.04 Å
H ×1 at 0.4287 0.0784 0.5941; neighbours 1 N at 1.03 Å
H ×1 at 0.0299 0.6439 0.6105; neighbours 1 N at 1.02 Å
H ×1 at 0.3283 0.1158 0.7965; neighbours 1 N at 1.04 Å
H ×1 at 0.1135 0.5915 0.3963; neighbours 1 N at 1.04 Å
H ×1 at 0.6173 0.1549 0.8599; neighbours 1 N at 1.04 Å
H ×1 at 0.9502 0.3644 0.4205; neighbours 1 N at 1.02 Å
H ×1 at 0.6157 0.9228 0.0533; neighbours 1 O at 1.00 Å
H ×1 at 0.5140 0.6203 0.7164; neighbours 1 H at 0.74 Å
H ×1 at 0.4788 0.5302 0.5989; neighbours 1 H at 0.74 Å
H ×1 at 0.3650 0.3352 0.2152; neighbours 1 O at 1.00 Å
H ×1 at 0.0283 0.4735 0.8608; neighbours 1 H at 0.74 Å
H ×1 at 0.0049 0.3505 0.7911; neighbours 1 H at 0.74 Å
H ×1 at 0.8630 0.9669 0.5850; neighbours 1 O at 1.00 Å
H ×1 at 0.1095 0.7951 0.1648; neighbours 1 O at 1.00 Å
N ×1 at 0.4754 0.1772 0.7643; neighbours 4 H at 1.02–1.04 Å
N ×1 at 0.9796 0.5298 0.4440; neighbours 4 H at 1.02–1.04 Å
O ×1 at 0.4715 0.8213 0.0591; neighbours 1 H at 1.00 Å, 1 P at 1.56 Å
O ×1 at 0.8152 0.0878 0.0203; neighbours 1 P at 1.51 Å
O ×1 at 0.5538 0.5440 0.2143; neighbours 1 P at 1.51 Å
O ×1 at 0.2608 0.2075 0.2344; neighbours 1 H at 1.00 Å, 1 P at 1.57 Å
O ×1 at 0.3212 0.7719 0.3376; neighbours 1 P at 1.51 Å
O ×1 at 0.0521 0.9668 0.8019; neighbours 1 P at 1.51 Å
O ×1 at 0.7682 0.9866 0.4559; neighbours 1 H at 1.00 Å, 1 P at 1.58 Å
O ×1 at 0.9652 0.7989 0.0637; neighbours 1 H at 1.00 Å, 1 P at 1.57 Å
Volume 120.6 Å³ per formula unit, formation energy -362 kcal/mol

### H17P6N7S6O7
Space group P-1 (No. 2), 86 atoms in the conventional cell
Cell: a = 11.178 Å, b = 11.235 Å, c = 11.330 Å, α = 74.77 °, β = 62.73 °, γ = 61.07 °
P ×2 at 0.8263 0.2270 0.8838; neighbours 3 N at 1.65–1.70 Å, 1 S at 1.90 Å
P ×2 at 0.8082 0.2313 0.1504; neighbours 3 N at 1.65–1.71 Å, 1 S at 1.89 Å
P ×2 at 0.0779 0.2189 0.9137; neighbours 3 N at 1.66–1.70 Å, 1 S at 1.90 Å
P ×2 at 0.3054 0.9354 0.8924; neighbours 3 N at 1.64–1.71 Å, 1 S at 1.90 Å
P ×2 at 0.1039 0.0503 0.1592; neighbours 3 N at 1.66–1.71 Å, 1 S at 1.89 Å
P ×2 at 0.1345 0.0449 0.7221; neighbours 3 N at 1.66–1.72 Å, 1 S at 1.89 Å
H ×2 at 0.9626 0.2472 0.6594; neighbours 1 N at 1.07 Å
H ×2 at 0.1483 0.2431 0.0654; neighbours 1 N at 1.05 Å
H ×2 at 0.4338 0.7515 0.7560; neighbours 1 N at 1.10 Å
H ×2 at 0.6620 0.6789 0.6488; neighbours 1 O at 0.98 Å
H ×2 at 0.5960 0.5962 0.6270; neighbours 1 O at 0.98 Å
H ×2 at 0.8680 0.5221 0.6534; neighbours 1 O at 0.97 Å
H ×2 at 0.8177 0.6268 0.7534; neighbours 1 O at 0.97 Å
H ×2 at 0.8447 0.3884 0.5365; neighbours 1 O at 0.98 Å
H ×2 at 0.0143 0.3612 0.4707; neighbours 1 O at 0.98 Å
H ×2 at 0.6190 0.3927 0.5543; neighbours 1 O at 0.97 Å
H ×2 at 0.6381 0.5173 0.4659; neighbours 1 O at 0.97 Å
H ×2 at 0.2955 0.3323 0.0023; neighbours 1 O at 0.98 Å
H ×2 at 0.1346 0.4450 0.0616; neighbours 1 O at 0.97 Å
H ×2 at 0.5064 0.2505 0.5499; neighbours 1 O at 0.96 Å
H ×2 at 0.4664 0.2879 0.6904; neighbours 1 O at 0.97 Å
H ×2 at 0.5327 0.2843 0.8582; neighbours 1 O at 0.97 Å
H ×2 at 0.4999 0.1597 0.8818; neighbours 1 O at 0.97 Å
S ×2 at 0.7468 0.3916 0.2283; neighbours 1 P at 1.89 Å
S ×2 at 0.6604 0.3903 0.8725; neighbours 1 P at 1.90 Å
S ×2 at 0.1070 0.3721 0.8078; neighbours 1 P at 1.90 Å
S ×2 at 0.4863 0.9451 0.8495; neighbours 1 P at 1.90 Å
S ×2 at 0.1615 0.0299 0.2989; neighbours 1 P at 1.89 Å
S ×2 at 0.2820 0.0216 0.5474; neighbours 1 P at 1.89 Å
N ×2 at 0.1766 0.0686 0.8398; neighbours 3 P at 1.69–1.72 Å
N ×2 at 0.9728 0.1783 0.7434; neighbours 1 H at 1.07 Å, 2 P at 1.65 Å
N ×2 at 0.9025 0.2296 0.9822; neighbours 3 P at 1.70 Å
N ×2 at 0.1191 0.1765 0.0463; neighbours 1 H at 1.05 Å, 2 P at 1.66 Å
N ×2 at 0.3245 0.8065 0.8319; neighbours 1 H at 1.10 Å, 2 P at 1.64 Å
N ×2 at 0.0755 0.9192 0.7994; neighbours 3 P at 1.71 Å
N ×2 at 0.7990 0.0828 0.9428; neighbours 3 P at 1.70 Å
O ×2 at 0.5734 0.6874 0.6432; neighbours 2 H at 0.98 Å
O ×2 at 0.8352 0.6177 0.6631; neighbours 2 H at 0.97 Å
O ×2 at 0.9299 0.3678 0.5557; neighbours 2 H at 0.98 Å
O ×2 at 0.6670 0.4525 0.5345; neighbours 2 H at 0.97 Å
O ×2 at 0.2012 0.3541 0.0800; neighbours 2 H at 0.97 Å
O ×2 at 0.4863 0.3215 0.5981; neighbours 2 H at 0.96 Å
O ×2 at 0.4610 0.2569 0.8616; neighbours 2 H at 0.97 Å
Volume 552.7 Å³ per formula unit, formation energy -694 kcal/mol